## Relaxed crystal structures (calculated, machine-learned potential, ±5 kJ/mol per atom)

LiYb3
Space group Fm-3m (No. 225), 16 atoms in the conventional cell
Cell: a = 8.369 Å
Li ×4 at 0.5000 0.0000 0.0000; neighbours 8 Yb at 3.62 Å
Yb ×8 at 0.7500 0.7500 0.7500; neighbours 4 Li at 3.62 Å, 10 Yb at 3.62–4.18 Å
Yb ×4 at 0.0000 0.0000 0.0000; neighbours 8 Yb at 3.62 Å
Volume 146.5 Å³ per formula unit, formation energy 36 kJ/mol
Same arrangement of atoms: Rb3Dy, Rb3Sr, Na3Hg, K3Mn

LiYb3
Space group P6_3/m (No. 176), 8 atoms in the conventional cell
Cell: a = 7.456 Å, c = 6.075 Å
Li ×2 at 0.6667 0.3333 0.2500; neighbours 12 Yb at 3.66–3.80 Å
Yb ×6 at 0.1588 0.3364 0.2500; neighbours 4 Li at 3.66–3.80 Å, 8 Yb at 3.70–3.76 Å
Volume 146.2 Å³ per formula unit, formation energy 29 kJ/mol

LiZn3
Space group P-6m2 (No. 187), 4 atoms in the conventional cell
Cell: a = 2.747 Å, c = 8.919 Å
Li ×1 at 0.0000 0.0000 0.5000; neighbours 6 Zn at 2.71 Å, 6 Li at 2.75 Å
Zn ×1 at 0.0000 0.0000 0.0000; neighbours 12 Zn at 2.75 Å
Zn ×2 at 0.6667 0.3333 0.7468; neighbours 3 Li at 2.71 Å, 9 Zn at 2.75 Å
Volume 58.3 Å³ per formula unit, formation energy -25 kJ/mol
Same arrangement of atoms: Tl3Bi, Er3Th, CaMg3, Ag3Sn

LiZn13
Space group Fm-3c (No. 226), 112 atoms in the conventional cell
Cell: a = 12.171 Å
Li ×8 at 0.7500 0.2500 0.7500
Zn ×8 at 0.0000 0.0000 0.5000; neighbours 12 Zn at 2.64 Å
Zn ×96 at 0.6807 0.1199 0.5000; neighbours 10 Zn at 2.54–2.92 Å
Volume 225.3 Å³ per formula unit, formation energy -26 kJ/mol
Same arrangement of atoms: MgBe13, BeZn13

LiZn3
Space group P6_3/mmc (No. 194), 8 atoms in the conventional cell
Cell: a = 5.506 Å, c = 4.355 Å
Li ×2 at 0.6667 0.3333 0.2500; neighbours 12 Zn at 2.69–2.75 Å
Zn ×6 at 0.6651 0.8325 0.2500; neighbours 4 Li at 2.69–2.75 Å, 8 Zn at 2.70–2.77 Å
Volume 57.2 Å³ per formula unit, formation energy -54 kJ/mol
Same arrangement of atoms: Cd3Pb, Sc3Tc, SmY3, Mg3Fe

LiZn3
Space group Fm-3m (No. 225), 16 atoms in the conventional cell
Cell: a = 6.092 Å
Li ×4 at 0.0000 0.0000 0.0000; neighbours 14 Zn at 2.64–3.05 Å
Zn ×8 at 0.2500 0.2500 0.2500; neighbours 10 Zn at 2.64–3.05 Å, 4 Li at 2.64 Å
Zn ×4 at 0.5000 0.5000 0.5000; neighbours 8 Zn at 2.64 Å, 6 Li at 3.05 Å
Volume 56.5 Å³ per formula unit, formation energy -56 kJ/mol
Same arrangement of atoms: CrNi3, V3Cr, BaSr3, Sr3W

Lu
Space group R-3m (No. 166), 9 atoms in the conventional cell
Cell: a = 3.489 Å, c = 24.936 Å
Lu ×3 at 0.0000 0.0000 0.0000; neighbours 12 Lu at 3.44–3.49 Å
Lu ×6 at 0.0000 0.0000 0.7783; neighbours 12 Lu at 3.41–3.49 Å
Volume 29.2 Å³ per formula unit, formation energy 2 kJ/mol
Same arrangement of atoms: Pr, Ag, Nd, Pm

Lu
Space group Im-3m (No. 229), 2 atoms in the conventional cell
Cell: a = 3.904 Å
Lu ×2 at 0.0000 0.0000 0.0000; neighbours 14 Lu at 3.38–3.90 Å
Volume 29.8 Å³ per formula unit, formation energy 13 kJ/mol
Same arrangement of atoms: Dy, Tb, Cs, Pu